# Crystal structure (calculated, ±0.03 eV per atom)

NiFeS2
Space group P-3m1 (No. 164), 4 atoms in the conventional cell
Cell: a = 3.429 Å, c = 5.614 Å
Fe ×1 at 0.0000 0.0000 0.5000
Ni ×1 at 0.0000 0.0000 0.0000
S ×2 at 0.6667 0.3333 0.2394
Volume 57.2 Å³ per formula unit, formation energy -1.83 eV per formula unit
Same arrangement of atoms: MgVS2, CrVSe2, AgGdSe2, CoFeS2

# Crystal structures (±0.07 eV/atom)

### NiFeS2
Space group Imm2 (No. 44), 32 atoms in the conventional cell
Cell: a = 7.995 Å, b = 11.830 Å, c = 8.008 Å
Fe ×4; neighbours 4 S at 2.24–2.26 Å
Fe ×4; neighbours 4 S at 2.30 Å, 1 Fe at 2.56 Å
Ni ×4; neighbours 4 S at 2.23–2.25 Å
Ni ×4; neighbours 4 S at 2.23 Å
S ×4; neighbours 3 Fe at 2.24–2.30 Å, 1 Ni at 2.25 Å
S ×4; neighbours 3 Ni at 2.23 Å, 1 Fe at 2.26 Å
S ×8; neighbours 2 Ni at 2.23 Å, 2 Fe at 2.25–2.31 Å
Volume 94.7 Å³ per formula unit, formation energy −0.175 eV/atom

---

### FeNiSb6
Space group C2/m (No. 12), 32 atoms in the conventional cell
Cell: a = 12.755 Å, b = 9.048 Å, c = 9.039 Å, β = 134.83 °
Fe ×4; neighbours 6 Sb at 2.51 Å
Ni ×4; neighbours 6 Sb at 2.55 Å
Sb ×4; neighbours 2 Fe at 2.51 Å, 2 Sb at 2.86–2.99 Å
Sb ×4; neighbours 2 Ni at 2.55 Å, 2 Sb at 2.86–2.99 Å
Sb ×8; neighbours 1 Fe at 2.51 Å, 1 Ni at 2.55 Å, 2 Sb at 2.86–2.98 Å
Sb ×8; neighbours 1 Fe at 2.51 Å, 1 Ni at 2.55 Å, 2 Sb at 2.86–2.98 Å
Volume 185.0 Å³ per formula unit, formation energy −0.156 eV/atom

---

### Ti2FeNiSb2
Space group R3m (No. 160), 18 atoms in the conventional cell
Cell: a = 4.180 Å, c = 20.256 Å
Ti ×3; neighbours 3 Fe at 2.56 Å, 1 Ni at 2.60 Å, 6 Sb at 2.89–2.96 Å
Ti ×3; neighbours 1 Fe at 2.41 Å, 3 Ni at 2.57 Å, 6 Sb at 2.93–3.00 Å
Fe ×3; neighbours 4 Ti at 2.41–2.56 Å, 4 Sb at 2.53–2.56 Å
Ni ×3; neighbours 4 Sb at 2.55–2.57 Å, 4 Ti at 2.57–2.60 Å
Sb ×3; neighbours 1 Fe at 2.56 Å, 3 Ni at 2.57 Å, 6 Ti at 2.96–3.00 Å
Sb ×3; neighbours 3 Fe at 2.53 Å, 1 Ni at 2.55 Å, 6 Ti at 2.89–2.93 Å
Volume 102.2 Å³ per formula unit, formation energy −0.625 eV/atom
Same arrangement of atoms: Mn2PtCuSb2, Mn2PtAuSb2, Mn2NiCuSb2, Mn2PdCuSb2

---

### NiFe2Se4
Space group Cm (No. 8), 14 atoms in the conventional cell
Cell: a = 12.290 Å, b = 3.549 Å, c = 6.190 Å, β = 119.12 °
Fe ×2; neighbours 6 Se at 2.43–2.51 Å
Fe ×2; neighbours 6 Se at 2.37–2.50 Å
Ni ×2; neighbours 6 Se at 2.38–2.52 Å
Se ×2; neighbours 3 Fe at 2.37–2.47 Å, 1 Ni at 2.44 Å
Se ×2; neighbours 2 Ni at 2.38 Å, 2 Fe at 2.40–2.43 Å
Se ×2; neighbours 1 Ni at 2.47 Å, 4 Fe at 2.50 Å
Se ×2; neighbours 3 Fe at 2.45–2.49 Å, 2 Ni at 2.52 Å
Volume 117.9 Å³ per formula unit, formation energy −0.334 eV/atom

---

### Ni2FeSe4
Space group C2/m (No. 12), 14 atoms in the conventional cell
Cell: a = 12.227 Å, b = 3.577 Å, c = 6.185 Å, β = 119.21 °
Fe ×2; neighbours 6 Se at 2.44–2.50 Å
Ni ×4; neighbours 6 Se at 2.39–2.51 Å
Se ×4; neighbours 3 Ni at 2.47–2.51 Å, 2 Fe at 2.50 Å
Se ×4; neighbours 3 Ni at 2.39–2.43 Å, 1 Fe at 2.44 Å
Volume 118.1 Å³ per formula unit, formation energy −0.374 eV/atom

---

### Fe2NiSi
Space group F-43m (No. 216), 16 atoms in the conventional cell
Cell: a = 5.645 Å
Fe ×4; neighbours 4 Fe at 2.44 Å, 4 Ni at 2.44 Å, 6 Si at 2.82 Å
Fe ×4; neighbours 4 Si at 2.44 Å, 4 Fe at 2.44 Å, 6 Ni at 2.82 Å
Si ×4; neighbours 4 Ni at 2.44 Å, 10 Fe at 2.44–2.82 Å
Ni ×4; neighbours 10 Fe at 2.44–2.82 Å, 4 Si at 2.44 Å
Volume 45.0 Å³ per formula unit, formation energy −0.256 eV/atom
Same arrangement of atoms: TaCoSn2, Li2AgPb, Na2HgTl, LiCd2Hg

---

### FeNiSi
Space group Pnma (No. 62), 12 atoms in the conventional cell
Cell: a = 5.559 Å, b = 3.595 Å, c = 6.816 Å
Fe ×4; neighbours 5 Si at 2.38–2.55 Å, 6 Ni at 2.65–2.73 Å, 4 Fe at 2.94–3.05 Å
Si ×4; neighbours 4 Ni at 2.23–2.27 Å, 5 Fe at 2.38–2.55 Å
Ni ×4; neighbours 4 Si at 2.23–2.27 Å, 2 Ni at 2.56 Å, 6 Fe at 2.65–2.73 Å
Volume 34.0 Å³ per formula unit, formation energy −0.370 eV/atom

---

### UFe5Ni5Si2
Space group P-1 (No. 2), 13 atoms in the conventional cell
Cell: a = 4.860 Å, b = 6.241 Å, c = 6.267 Å, α = 84.38 °, β = 67.50 °, γ = 68.43 °
U ×1; neighbours 8 Ni at 2.73–3.15 Å, 10 Fe at 2.97–3.17 Å, 2 Si at 2.97 Å, 2 U at 4.86 Å
Fe ×2; neighbours 4 Fe at 2.40–3.41 Å, 5 Ni at 2.45–2.67 Å, 2 Si at 2.59–2.61 Å, 2 U at 2.97 Å
Fe ×2; neighbours 3 Fe at 2.31–2.62 Å, 5 Ni at 2.34–2.58 Å, 2 Si at 2.63 Å, 2 U at 3.12 Å
Fe ×1; neighbours 4 Fe at 2.31–2.40 Å, 4 Ni at 2.43–2.58 Å, 2 Si at 2.54 Å, 2 U at 3.17 Å
Si ×2; neighbours 1 Si at 2.46 Å, 4 Ni at 2.48–2.88 Å, 5 Fe at 2.54–2.64 Å, 1 U at 2.97 Å
Ni ×2; neighbours 4 Ni at 2.49–2.56 Å, 5 Fe at 2.58–2.67 Å, 1 U at 2.73 Å, 1 Si at 2.88 Å
Ni ×1; neighbours 6 Fe at 2.37–2.46 Å, 2 Si at 2.48 Å, 2 Ni at 2.49 Å, 2 U at 3.12 Å
Ni ×1; neighbours 4 Fe at 2.34–2.45 Å, 4 Ni at 2.43–2.56 Å, 2 Si at 2.49 Å, 2 U at 3.15 Å
Ni ×1; neighbours 4 Fe at 2.36–2.46 Å, 4 Ni at 2.43–2.51 Å, 2 Si at 2.48 Å, 2 U at 3.13 Å
Volume 163.1 Å³ per formula unit, formation energy −0.106 eV/atom